# LEr3S6 (P2_1/m), L = La, Ce, Pr, Nd and Sm (computed, machine-learned potential, ±0.7 kcal/mol per atom)

compound  a (Å)   b (Å)  c (Å)   β (°)  formation energy (kcal/mol)
LaEr3S6   10.954  3.979  11.263  108.6  -565
CeEr3S6   10.927  3.961  11.236  108.5  -562
PrEr3S6   10.914  3.949  11.215  108.5  -559
NdEr3S6   10.903  3.940  11.205  108.5  -558
SmEr3S6   10.887  3.928  11.189  108.5  -556


# CeA3S6 (P2_1/m), A = Ho, Er, Tm and Lu (±0.03 eV/atom)

| compound | a (Å) | b (Å) | c (Å) | β (°) | formation energy from the elements (eV/atom) |
| --- | --- | --- | --- | --- | --- |
| CeHo3S6 | 10.953 | 3.971 | 11.265 | 108.5 | -2.431 |
| CeEr3S6 | 10.927 | 3.961 | 11.236 | 108.5 | -2.439 |
| CeTm3S6 | 10.907 | 3.944 | 11.202 | 108.6 | -2.417 |
| CeLu3S6 | 10.872 | 3.908 | 11.133 | 108.9 | -2.404 |


# RErIn2 (Fm-3m), R = Ce, Pr, Gd, Tb and Tm (±1.2 kcal/mol per atom)

compound,a (Å),formation energy from the elements (kcal/mol)
CeErIn2,7.561,-53
PrErIn2,7.526,-55
GdErIn2,7.443,-53
TbErIn2,7.416,-54
TmErIn2,7.364,-52


# XF3 (P-3c1), X = La, Ce, Pr, Nd, Dy and Lu (±0.7 kcal/mol per atom)

- LaF3: a 7.144 Å, c 7.312 Å, volume per formula unit 53.9 Å³, formation energy -412 kcal/mol
- CeF3: a 7.079 Å, c 7.239 Å, volume per formula unit 52.4 Å³, formation energy -409 kcal/mol
- PrF3: a 7.022 Å, c 7.186 Å, volume per formula unit 51.1 Å³, formation energy -406 kcal/mol
- NdF3: a 6.977 Å, c 7.147 Å, volume per formula unit 50.2 Å³, formation energy -406 kcal/mol
- DyF3: a 6.781 Å, c 6.949 Å, volume per formula unit 46.1 Å³, formation energy -404 kcal/mol
- LuF3: a 6.631 Å, c 6.803 Å, volume per formula unit 43.2 Å³, formation energy -402 kcal/mol


# XFe2Ge2 (I4/mmm), X = La, Pr, Nd, Sm, Tb, Dy, Ho, Er, Tm and Yb (±5 kJ/mol per atom)

LaFe2Ge2: a 4.067 Å; c 10.837 Å; X–Ge distance 3.17 Å; energy of formation -242 kJ/mol. PrFe2Ge2: a 4.012 Å; c 10.731 Å; X–Ge distance 3.12 Å; energy of formation -254 kJ/mol. NdFe2Ge2: a 3.992 Å; c 10.752 Å; X–Ge distance 3.10 Å; energy of formation -254 kJ/mol. SmFe2Ge2: a 3.961 Å; c 10.734 Å; X–Ge distance 3.07 Å; energy of formation -254 kJ/mol. TbFe2Ge2: a 3.920 Å; c 10.726 Å; X–Ge distance 3.04 Å; energy of formation -250 kJ/mol. DyFe2Ge2: a 3.908 Å; c 10.711 Å; X–Ge distance 3.03 Å; energy of formation -249 kJ/mol. HoFe2Ge2: a 3.897 Å; c 10.716 Å; X–Ge distance 3.02 Å; energy of formation -246 kJ/mol. ErFe2Ge2: a 3.885 Å; c 10.714 Å; X–Ge distance 3.01 Å; energy of formation -244 kJ/mol. TmFe2Ge2: a 3.878 Å; c 10.695 Å; X–Ge distance 3.01 Å; energy of formation -237 kJ/mol. YbFe2Ge2: a 3.891 Å; c 10.717 Å; X–Ge distance 3.03 Å; energy of formation -187 kJ/mol.


# CeFe4J12 (Im-3), J = P, As and Sb (±0.05 eV per atom)

compound   a (Å)  volume per formula unit (Å³)  J–Fe distance (Å)  formation energy (eV per formula unit)
CeFe4P12   7.768  234.3                         2.24               -10.92
CeFe4As12  8.263  282.1                         2.34               -7.56
CeFe4Sb12  9.071  373.2                         2.53               -4.40